# Ta2AlC polymorphs (calculated, ±7 meV/atom)

1) P6_3/mmc, 63.6 Å³ per formula unit, relative energy 534 meV/atom; a = 3.062 Å, c = 15.657 Å
   Ta (0.667, 0.333, 0.920): 3 C at 2.16 Å, 1 Al at 2.67 Å, 9 Ta at 3.06 Å
   Al (0.333, 0.667, 0.250): 2 Ta at 2.67 Å
   C (0.000, 0.000, 0.000): 6 Ta at 2.16 Å

2) P6_3/mmc, 56.9 Å³ per formula unit, relative energy 0 meV/atom; a = 3.084 Å, c = 13.820 Å
   Ta (0.333, 0.667, 0.590): 3 C at 2.17 Å, 3 Al at 2.84 Å, 9 Ta at 3.06–3.08 Å
   Al (0.333, 0.667, 0.250): 6 Ta at 2.84 Å
   C (0.000, 0.000, 0.000): 6 Ta at 2.17 Å

* * *

# TaAsO5 polymorphs

1) Pnma, 109.0 Å³ per formula unit, relative energy 0 meV/atom; a = 11.621 Å, b = 5.484 Å, c = 6.844 Å
   Ta (0.559, 0.250, 0.661): 6 O at 1.89–2.02 Å
   As (0.346, 0.250, 0.028): 4 O at 1.66 Å
   O (0.705, 0.250, 0.518): 1 As at 1.67 Å, 1 Ta at 1.96 Å
   O (0.623, 0.499, 0.849): 1 As at 1.66 Å, 1 Ta at 2.02 Å
   O (0.914, 0.250, 0.686): 1 As at 1.66 Å, 1 Ta at 1.98 Å
   O (0.500, 0.000, 0.500): 2 Ta at 1.89 Å

2) P2_12_12_1, 94.9 Å³ per formula unit, relative energy 249 meV/atom; a = 6.227 Å, b = 7.652 Å, c = 7.969 Å
   Ta (0.270, 0.230, 0.513): 6 O at 1.84–2.17 Å
   As (0.492, 0.637, 0.349): 4 O at 1.60–1.79 Å
   O (0.024, 0.368, 0.416): 2 Ta at 1.84–2.01 Å
   O (0.507, 0.419, 0.429): 1 As at 1.79 Å, 2 Ta at 2.05–2.17 Å
   O (0.495, 0.783, 0.493): 1 As at 1.60 Å
   O (0.703, 0.629, 0.213): 1 As at 1.71 Å, 1 Ta at 1.96 Å
   O (0.275, 0.636, 0.219): 1 As at 1.70 Å, 1 Ta at 1.96 Å

* * *

# TaAsO4 polymorphs

a) P2_1/c, 79.2 Å³ per formula unit, relative energy 0 meV/atom
   Ta: 6 O at 1.84–2.14 Å
   As: 3 O at 1.75–1.90 Å
   O: 2 As at 1.86–1.90 Å, 1 Ta at 2.14 Å
   O: 1 As at 1.75 Å, 1 Ta at 1.95 Å
   O: 2 Ta at 1.84–2.07 Å
   O: 2 Ta at 1.91–2.01 Å

b) P2_1, 78.2 Å³ per formula unit, relative energy 58 meV/atom
   Ta: 6 O at 1.86–2.16 Å
   As: 3 O at 1.75–2.03 Å
   O: 2 Ta at 1.96–2.16 Å, 1 As at 2.03 Å
   O: 1 As at 1.76 Å, 1 Ta at 1.95 Å
   O: 1 As at 1.75 Å, 1 Ta at 2.01 Å
   O: 2 Ta at 1.86–2.02 Å

c) Pc, 75.7 Å³ per formula unit, relative energy 27 meV/atom
   Ta: 6 O at 1.90–2.16 Å
   As: 3 O at 1.80 Å
   O: 1 As at 1.80 Å, 1 Ta at 1.91 Å
   O: 2 Ta at 1.90–1.98 Å
   O: 1 As at 1.81 Å, 2 Ta at 2.16 Å
   O: 1 As at 1.80 Å, 1 Ta at 1.91 Å

* * *

# Crystal structures (±5 kJ/mol per atom)

Rb3Ta2AsS11
Space group Cc (No. 9), 68 atoms in the conventional cell
Cell: a = 14.413 Å, b = 12.782 Å, c = 9.562 Å, β = 99.26 °
Rb ×4 at 0.1173 0.4255 0.3384; neighbours 10 S at 3.21–3.93 Å
Rb ×4 at 0.8665 0.4328 0.6709; neighbours 12 S at 3.28–4.20 Å
Rb ×4 at 0.9867 0.9183 0.9264; neighbours 12 S at 3.27–4.22 Å
Ta ×4 at 0.0674 0.2701 0.9471; neighbours 7 S at 2.22–2.75 Å
Ta ×4 at 0.7543 0.7090 0.7618; neighbours 7 S at 2.21–2.83 Å
As ×4 at 0.3337 0.3465 0.4996; neighbours 3 S at 2.24–2.27 Å
S ×4 at 0.0710 0.2926 0.6910; neighbours 1 S at 2.09 Å, 2 Ta at 2.47–2.83 Å, 4 Rb at 3.43–3.93 Å
S ×4 at 0.9644 0.1956 0.7426; neighbours 1 S at 2.09 Å, 1 Ta at 2.45 Å, 3 Rb at 3.37–3.95 Å
S ×4 at 0.9987 0.4165 0.0010; neighbours 1 Ta at 2.22 Å, 4 Rb at 3.21–3.42 Å
S ×4 at 0.2716 0.3986 0.6921; neighbours 1 As at 2.27 Å, 1 Ta at 2.54 Å, 3 Rb at 3.53–3.75 Å
S ×4 at 0.1993 0.7501 0.6449; neighbours 1 S at 2.08 Å, 1 Ta at 2.47 Å, 2 Rb at 3.25–3.34 Å
S ×4 at 0.9012 0.6675 0.8501; neighbours 1 Ta at 2.21 Å, 4 Rb at 3.35–3.47 Å
S ×4 at 0.7676 0.6885 0.5072; neighbours 1 As at 2.24 Å, 1 Ta at 2.49 Å, 4 Rb at 3.80–4.22 Å
S ×4 at 0.6669 0.5462 0.7044; neighbours 1 S at 2.07 Å, 1 Ta at 2.45 Å, 3 Rb at 3.28–3.96 Å
S ×4 at 0.9860 0.8445 0.5986; neighbours 1 As at 2.25 Å, 1 Ta at 2.48 Å, 2 Rb at 3.27–3.45 Å
S ×4 at 0.2339 0.3334 0.9740; neighbours 1 S at 2.08 Å, 2 Ta at 2.51–2.63 Å, 3 Rb at 3.65–4.20 Å
S ×4 at 0.6730 0.5955 0.9113; neighbours 1 S at 2.07 Å, 2 Ta at 2.46–2.75 Å, 2 Rb at 3.44–3.53 Å
Volume 434.7 Å³ per formula unit, formation energy -1606 kJ/mol

BaSeO3
Space group P2_1/m (No. 11), 10 atoms in the conventional cell
Cell: a = 4.670 Å, b = 5.615 Å, c = 6.790 Å, β = 106.91 °
Ba ×2 at 0.3418 0.7500 0.2076; neighbours 9 O at 2.75–3.07 Å
Se ×2 at 0.9316 0.2500 0.3392; neighbours 3 O at 1.69 Å
O ×4 at 0.1775 0.9835 0.8224; neighbours 1 Se at 1.69 Å, 3 Ba at 2.75–2.83 Å
O ×2 at 0.6930 0.7500 0.6189; neighbours 1 Se at 1.69 Å, 3 Ba at 2.80–3.07 Å
Volume 85.2 Å³ per formula unit, formation energy -1054 kJ/mol

Ca5Ni2Mn2O12
Space group C2 (No. 5), 42 atoms in the conventional cell
Cell: a = 8.626 Å, b = 9.201 Å, c = 6.304 Å, β = 95.30 °
Ca ×4 at 0.1815 0.0727 0.6361; neighbours 8 O at 2.33–2.79 Å
Ca ×4 at 0.1965 0.9297 0.1440; neighbours 8 O at 2.32–2.71 Å
Ca ×2 at 0.5000 0.1093 0.0000; neighbours 8 O at 2.31–2.80 Å
Mn ×4 at 0.7487 0.7526 0.2480; neighbours 6 O at 1.84–1.94 Å, 2 Ni at 2.54–2.57 Å
Ni ×2 at 0.5000 0.2493 0.5000; neighbours 6 O at 1.91–1.98 Å, 2 Mn at 2.57 Å
Ni ×2 at 0.5000 0.7475 0.0000; neighbours 6 O at 2.10–2.15 Å, 2 Mn at 2.54 Å
O ×4 at 0.6363 0.9143 0.1532; neighbours 1 Mn at 1.84 Å, 1 Ni at 2.11 Å, 3 Ca at 2.31–2.47 Å
O ×4 at 0.3927 0.1014 0.3308; neighbours 1 Mn at 1.91 Å, 1 Ni at 1.91 Å, 3 Ca at 2.36–2.78 Å
O ×4 at 0.4420 0.3585 0.2340; neighbours 1 Mn at 1.94 Å, 1 Ni at 1.98 Å, 4 Ca at 2.41–2.80 Å
O ×4 at 0.7896 0.7973 0.5422; neighbours 1 Mn at 1.90 Å, 1 Ni at 1.91 Å, 3 Ca at 2.32–2.79 Å
O ×4 at 0.4234 0.6348 0.7203; neighbours 1 Mn at 1.86 Å, 1 Ni at 2.10 Å, 3 Ca at 2.35–2.41 Å
O ×4 at 0.7630 0.1913 0.0400; neighbours 1 Mn at 1.89 Å, 1 Ni at 2.15 Å, 4 Ca at 2.33–2.71 Å
Volume 249.1 Å³ per formula unit, formation energy -4693 kJ/mol

CaCd2
Space group P6_3/mmc (No. 194), 12 atoms in the conventional cell
Cell: a = 5.967 Å, c = 9.564 Å
Ca ×4 at 0.3333 0.6667 0.0604; neighbours 12 Cd at 3.42–3.49 Å, 4 Ca at 3.63 Å
Cd ×2 at 0.0000 0.0000 0.0000; neighbours 6 Cd at 2.97 Å, 6 Ca at 3.49 Å
Cd ×6 at 0.3398 0.1699 0.2500; neighbours 6 Cd at 2.93–3.04 Å, 6 Ca at 3.42–3.49 Å
Volume 73.7 Å³ per formula unit, formation energy -90 kJ/mol

MnH14C3NCl3O2
Space group Pnma (No. 62), 96 atoms in the conventional cell
Cell: a = 16.514 Å, b = 7.361 Å, c = 8.028 Å
Mn ×4 at 0.0000 0.5000 0.5000; neighbours 2 O at 2.18 Å, 4 Cl at 2.51–2.56 Å
H ×8 at 0.1921 0.0344 0.2063; neighbours 1 C at 1.09 Å
H ×4 at 0.6265 0.7500 0.2534; neighbours 1 N at 1.03 Å
H ×8 at 0.5164 0.4013 0.6694; neighbours 1 O at 0.98 Å
H ×8 at 0.2289 0.5870 0.3835; neighbours 1 C at 1.09 Å
H ×4 at 0.2695 0.2500 0.4508; neighbours 1 C at 1.09 Å
H ×8 at 0.6376 0.8714 0.5260; neighbours 1 C at 1.09 Å
H ×8 at 0.0439 0.4365 0.1735; neighbours 1 O at 0.98 Å
H ×8 at 0.2136 0.0852 0.6952; neighbours 1 C at 1.09 Å
C ×4 at 0.1710 0.7500 0.0089; neighbours 3 H at 1.09 Å, 1 N at 1.49 Å
C ×8 at 0.7741 0.0837 0.7516; neighbours 3 H at 1.09 Å, 1 N at 1.49 Å
N ×4 at 0.1828 0.7500 0.1923; neighbours 1 H at 1.03 Å, 3 C at 1.49 Å
Cl ×4 at 0.6016 0.7500 0.9257; neighbours 2 Mn at 2.56 Å
Cl ×4 at 0.5936 0.2500 0.5040
Cl ×4 at 0.1032 0.2500 0.4997; neighbours 2 Mn at 2.51 Å
O ×8 at 0.4737 0.0431 0.7365; neighbours 2 H at 0.98 Å, 1 Mn at 2.18 Å
Volume 244.0 Å³ per formula unit, formation energy -1618 kJ/mol

Na3CO5
Space group P1 (No. 1), 9 atoms in the conventional cell
Cell: a = 5.305 Å, b = 5.393 Å, c = 5.589 Å, α = 92.49 °, β = 92.09 °, γ = 105.56 °
Na ×1 at 0.6545 0.2419 0.9860; neighbours 5 O at 2.27–2.42 Å
Na ×1 at 0.2244 0.6677 0.9729; neighbours 5 O at 2.27–2.41 Å
Na ×1 at 0.0367 0.0488 0.3977; neighbours 5 O at 2.26–2.40 Å
C ×1 at 0.1588 0.1774 0.8576; neighbours 3 O at 1.28 Å
O ×1 at 0.8208 0.6802 0.1438; neighbours 1 O at 1.34 Å, 3 Na at 2.39–2.41 Å
O ×1 at 0.6624 0.8354 0.1407; neighbours 1 O at 1.34 Å, 3 Na at 2.39 Å
O ×1 at 0.2612 0.0156 0.7501; neighbours 1 C at 1.28 Å, 3 Na at 2.27–2.42 Å
O ×1 at 0.9972 0.2765 0.7451; neighbours 1 C at 1.28 Å, 3 Na at 2.27–2.41 Å
O ×1 at 0.2286 0.2512 0.0794; neighbours 1 C at 1.29 Å, 3 Na at 2.26–2.35 Å
Volume 153.7 Å³ per formula unit, formation energy -1331 kJ/mol

* * *

# Crystal structure (±3 kJ/mol per atom)

Ba10Ta10N9O21
Space group Pm (No. 6), 50 atoms in the conventional cell
Cell: a = 4.156 Å, b = 4.063 Å, c = 40.867 Å, β = 90.01 °
Ba ×1 at 0.9903 0.5000 0.7983; neighbours 10 O at 2.82–2.96 Å, 2 N at 2.85 Å
Ba ×1 at 0.9992 0.5000 0.8996; neighbours 8 O at 2.88–2.97 Å, 4 N at 2.90 Å
Ba ×1 at 0.9999 0.5000 0.0000; neighbours 8 O at 2.89–2.93 Å, 4 N at 2.91 Å
Ba ×1 at 0.0092 0.5000 0.2017; neighbours 10 O at 2.82–2.96 Å, 2 N at 2.85 Å
Ba ×1 at 0.0148 0.5000 0.3007; neighbours 8 O at 2.82–3.00 Å, 4 N at 2.87–2.89 Å
Ba ×1 at 0.0001 0.5000 0.5997; neighbours 8 O at 2.86–2.95 Å, 4 N at 2.88 Å
Ba ×1 at 0.0005 0.5000 0.1004; neighbours 8 O at 2.88–2.97 Å, 4 N at 2.90 Å
Ba ×1 at 0.0155 0.5000 0.4999; neighbours 8 O at 2.82–3.00 Å, 4 N at 2.88 Å
Ba ×1 at 0.0151 0.5000 0.4003; neighbours 8 O at 2.82–3.00 Å, 4 N at 2.88 Å
Ba ×1 at 0.9846 0.5000 0.6993; neighbours 8 O at 2.82–3.00 Å, 4 N at 2.87–2.89 Å
Ta ×1 at 0.4978 0.0000 0.8517; neighbours 1 N at 1.90 Å, 5 O at 2.04–2.15 Å
Ta ×1 at 0.5000 0.0000 0.0490; neighbours 2 N at 2.00–2.16 Å, 4 O at 2.03–2.08 Å
Ta ×1 at 0.4998 0.0000 0.9510; neighbours 2 N at 2.00–2.16 Å, 4 O at 2.03–2.08 Å
Ta ×1 at 0.5018 0.0000 0.1483; neighbours 1 N at 1.90 Å, 5 O at 2.04–2.15 Å
Ta ×1 at 0.5338 0.0000 0.3504; neighbours 2 N at 1.86–2.30 Å, 4 O at 2.04 Å
Ta ×1 at 0.5330 0.0000 0.2504; neighbours 2 N at 1.87–2.29 Å, 4 O at 2.03–2.06 Å
Ta ×1 at 0.5339 0.0000 0.5498; neighbours 2 N at 1.86–2.29 Å, 4 O at 2.04 Å
Ta ×1 at 0.5342 0.0000 0.4501; neighbours 2 N at 1.86–2.30 Å, 4 O at 2.04 Å
Ta ×1 at 0.4664 0.0000 0.7496; neighbours 2 N at 1.87–2.29 Å, 4 O at 2.03–2.06 Å
Ta ×1 at 0.4663 0.0000 0.6497; neighbours 2 N at 1.86–2.29 Å, 4 O at 2.04 Å
N ×1 at 0.4999 0.0000 0.0000; neighbours 2 Ta at 2.00 Å, 4 Ba at 2.91 Å
N ×1 at 0.5000 0.0000 0.8982; neighbours 2 Ta at 1.90–2.16 Å, 4 Ba at 2.90 Å
N ×1 at 0.4997 0.0000 0.1018; neighbours 2 Ta at 1.90–2.16 Å, 4 Ba at 2.90 Å
N ×1 at 0.9812 0.0000 0.3504; neighbours 2 Ta at 1.86–2.30 Å, 4 Ba at 2.87 Å
N ×1 at 0.9815 0.0000 0.4501; neighbours 2 Ta at 1.86–2.30 Å, 4 Ba at 2.88 Å
N ×1 at 0.9822 0.0000 0.5497; neighbours 2 Ta at 1.86–2.29 Å, 4 Ba at 2.88 Å
N ×1 at 0.9824 0.0000 0.2504; neighbours 2 Ta at 1.87–2.29 Å, 4 Ba at 2.85–2.89 Å
N ×1 at 0.0178 0.0000 0.6498; neighbours 2 Ta at 1.86–2.29 Å, 4 Ba at 2.87 Å
N ×1 at 0.0170 0.0000 0.7496; neighbours 2 Ta at 1.87–2.29 Å, 4 Ba at 2.85–2.89 Å
O ×1 at 0.4987 0.5000 0.8478; neighbours 2 Ta at 2.04 Å, 4 Ba at 2.87–2.97 Å
O ×1 at 0.4998 0.5000 0.9494; neighbours 2 Ta at 2.03 Å, 4 Ba at 2.91–2.93 Å
O ×1 at 0.5000 0.5000 0.0506; neighbours 2 Ta at 2.03 Å, 4 Ba at 2.91–2.93 Å
O ×1 at 0.5009 0.5000 0.1523; neighbours 2 Ta at 2.04 Å, 4 Ba at 2.87–2.97 Å
O ×1 at 0.4857 0.5000 0.3504; neighbours 2 Ta at 2.04 Å, 4 Ba at 2.82–3.00 Å
O ×1 at 0.4860 0.5000 0.4501; neighbours 2 Ta at 2.04 Å, 4 Ba at 2.82–3.00 Å
O ×1 at 0.4855 0.5000 0.5499; neighbours 2 Ta at 2.04 Å, 4 Ba at 2.83–3.00 Å
O ×1 at 0.5145 0.5000 0.6495; neighbours 2 Ta at 2.04 Å, 4 Ba at 2.82–3.00 Å
O ×1 at 0.0004 0.0000 0.8486; neighbours 2 Ta at 2.07–2.09 Å, 4 Ba at 2.89–2.91 Å
O ×1 at 0.5076 0.0000 0.7990; neighbours 2 Ta at 2.03–2.15 Å, 4 Ba at 2.86–2.96 Å
O ×1 at 0.9999 0.0000 0.0504; neighbours 2 Ta at 2.08 Å, 4 Ba at 2.88 Å
O ×1 at 0.4920 0.0000 0.2010; neighbours 2 Ta at 2.03–2.15 Å, 4 Ba at 2.86–2.96 Å
O ×1 at 0.9999 0.0000 0.9496; neighbours 2 Ta at 2.08 Å, 4 Ba at 2.88 Å
O ×1 at 0.4865 0.0000 0.4002; neighbours 2 Ta at 2.05 Å, 4 Ba at 2.82–2.99 Å
O ×1 at 0.4866 0.0000 0.3005; neighbours 2 Ta at 2.05 Å, 4 Ba at 2.82–2.99 Å
O ×1 at 0.9992 0.0000 0.1514; neighbours 2 Ta at 2.07–2.09 Å, 4 Ba at 2.89–2.91 Å
O ×1 at 0.4870 0.0000 0.4999; neighbours 2 Ta at 2.05 Å, 4 Ba at 2.82–2.99 Å
O ×1 at 0.5001 0.0000 0.5997; neighbours 2 Ta at 2.05 Å, 4 Ba at 2.91 Å
O ×1 at 0.5127 0.0000 0.6995; neighbours 2 Ta at 2.05 Å, 4 Ba at 2.82–2.99 Å
O ×1 at 0.4860 0.5000 0.2508; neighbours 2 Ta at 2.04 Å, 4 Ba at 2.82–3.00 Å
O ×1 at 0.5135 0.5000 0.7492; neighbours 2 Ta at 2.04 Å, 4 Ba at 2.82–3.00 Å
Volume 689.9 Å³ per formula unit, formation energy -12837 kJ/mol